## Crystal structure (computed, ±0.05 eV/atom)

Sc4NiSi7
Space group Pmm2 (No. 25), 12 atoms in the conventional cell
Cell: a = 3.633 Å, b = 3.824 Å, c = 13.999 Å
Sc ×1 at 0.5000 0.0000 0.1097; neighbours 10 Si at 2.74–2.99 Å, 6 Sc at 3.47–3.82 Å
Sc ×1 at 0.5000 0.5000 0.5949; neighbours 8 Si at 2.73–2.83 Å, 6 Sc at 3.11–3.82 Å, 2 Ni at 3.24 Å
Sc ×1 at 0.0000 0.5000 0.4144; neighbours 4 Ni at 2.64 Å, 6 Si at 2.64–2.78 Å, 6 Sc at 3.11–3.82 Å
Sc ×1 at 0.0000 0.0000 0.8981; neighbours 10 Si at 2.72–2.92 Å, 6 Sc at 3.47–3.82 Å
Si ×1 at 0.5000 0.5000 0.2675; neighbours 4 Si at 2.64 Å, 4 Sc at 2.74–2.92 Å, 2 Ni at 2.75 Å
Si ×1 at 0.5000 0.0000 0.7408; neighbours 4 Si at 2.64 Å, 4 Sc at 2.80–2.85 Å
Si ×1 at 0.0000 0.0000 0.2702; neighbours 4 Si at 2.64 Å, 2 Ni at 2.65 Å, 4 Sc at 2.78–2.89 Å
Si ×1 at 0.0000 0.5000 0.7499; neighbours 4 Si at 2.64 Å, 4 Sc at 2.82 Å
Si ×1 at 0.5000 0.5000 0.9458; neighbours 2 Si at 2.38 Å, 6 Sc at 2.72–2.99 Å
Si ×1 at 0.0000 0.5000 0.0556; neighbours 2 Si at 2.38 Å, 6 Sc at 2.74–2.92 Å
Si ×1 at 0.0000 0.0000 0.5446; neighbours 2 Ni at 2.63 Å, 6 Sc at 2.64–2.73 Å
Ni ×1 at 0.5000 0.0000 0.4085; neighbours 6 Si at 2.63–2.75 Å, 6 Sc at 2.64–3.24 Å
Volume 194.5 Å³ per formula unit, formation energy −0.460 eV/atom